Crystal structures (calculated, machine-learned potential, ±1.2 kcal/mol per atom)

### LiScGe2O6
Space group P2_1/c (No. 14), 40 atoms in the conventional cell
Cell: a = 9.641 Å, b = 9.070 Å, c = 5.444 Å, β = 102.78 °
Li ×4 at 0.7524 0.5035 0.0304; neighbours 5 O at 2.02–2.28 Å
Sc ×4 at 0.2486 0.8521 0.9686; neighbours 6 O at 1.99–2.20 Å
Ge ×4 at 0.5507 0.6611 0.2518; neighbours 4 O at 1.71–1.76 Å
Ge ×4 at 0.9453 0.6633 0.6924; neighbours 4 O at 1.71–1.77 Å
O ×4 at 0.6180 0.4870 0.3068; neighbours 1 Ge at 1.71 Å, 1 Sc at 1.99 Å, 1 Li at 2.20 Å
O ×4 at 0.3651 0.6703 0.1857; neighbours 1 Ge at 1.75 Å, 2 Sc at 2.11–2.19 Å, 1 Li at 2.14 Å
O ×4 at 0.6207 0.7854 0.4940; neighbours 2 Ge at 1.75 Å, 1 Li at 2.28 Å
O ×4 at 0.8668 0.5043 0.7621; neighbours 1 Ge at 1.71 Å, 1 Li at 2.02 Å, 1 Sc at 2.03 Å
O ×4 at 0.1320 0.6680 0.7547; neighbours 1 Ge at 1.76 Å, 1 Li at 2.11 Å, 2 Sc at 2.12–2.20 Å
O ×4 at 0.8911 0.6909 0.3637; neighbours 2 Ge at 1.76 Å
Volume 116.1 Å³ per formula unit, formation energy -599 kcal/mol

### NaBa4Sb3O12
Space group Im-3m (No. 229), 40 atoms in the conventional cell
Cell: a = 8.243 Å
Ba ×8 at 0.2500 0.7500 0.2500; neighbours 12 O at 2.91 Å
Na ×2 at 0.5000 0.5000 0.5000; neighbours 6 O at 2.24 Å
Sb ×6 at 0.0000 0.5000 0.5000; neighbours 6 O at 1.88–2.06 Å
O ×12 at 0.0000 0.0000 0.7280; neighbours 1 Sb at 1.88 Å, 1 Na at 2.24 Å, 4 Ba at 2.92 Å
O ×12 at 0.5000 0.0000 0.2500; neighbours 2 Sb at 2.06 Å, 4 Ba at 2.91 Å
Volume 280.0 Å³ per formula unit, formation energy -1142 kcal/mol

### La2Ni7
Space group P6_3/mmc (No. 194), 36 atoms in the conventional cell
Cell: a = 5.036 Å, c = 24.508 Å
La ×4 at 0.3333 0.6667 0.3259; neighbours 18 Ni at 2.91–3.29 Å, 8 La at 3.53–5.04 Å
La ×4 at 0.3333 0.6667 0.4699; neighbours 12 Ni at 2.89–3.23 Å, 10 La at 3.26–5.04 Å
Ni ×12 at 0.8339 0.1661 0.4125; neighbours 7 Ni at 2.45–2.59 Å, 5 La at 2.89–3.29 Å
Ni ×2 at 0.0000 0.0000 0.0000; neighbours 6 Ni at 2.59 Å, 6 La at 3.00 Å
Ni ×4 at 0.0000 0.0000 0.1688; neighbours 9 Ni at 2.46–2.91 Å, 3 La at 2.91 Å
Ni ×4 at 0.3333 0.6667 0.8320; neighbours 9 Ni at 2.45–2.91 Å, 3 La at 2.91 Å
Ni ×6 at 0.8329 0.6659 0.2500; neighbours 8 Ni at 2.47–2.52 Å, 4 La at 3.13 Å
Volume 134.6 Å³ per formula unit, formation energy -60 kcal/mol

### Ba3Ti4Sb4O21
Space group C2/c (No. 15), 128 atoms in the conventional cell
Cell: a = 15.488 Å, b = 8.959 Å, c = 11.825 Å, β = 90.30 °
Ba ×8 at 0.2014 0.2024 0.2523; neighbours 13 O at 2.72–3.43 Å
Ba ×4 at 0.0000 0.5938 0.2500; neighbours 13 O at 2.77–3.43 Å
Ti ×8 at 0.1240 0.8731 0.0988; neighbours 6 O at 1.82–2.10 Å
Ti ×8 at 0.9985 0.2488 0.0973; neighbours 6 O at 1.84–2.09 Å
Sb ×8 at 0.8335 0.4999 0.0000; neighbours 6 O at 1.96–1.98 Å
Sb ×8 at 0.3800 0.3800 0.0870; neighbours 6 O at 1.94–1.99 Å
O ×8 at 0.9140 0.3968 0.1030; neighbours 1 Ti at 1.86 Å, 1 Sb at 1.97 Å, 2 Ba at 2.81–3.03 Å
O ×8 at 0.8410 0.6717 0.1049; neighbours 2 Sb at 1.97 Å, 2 Ba at 2.80–3.07 Å
O ×8 at 0.7413 0.4255 0.0977; neighbours 1 Ti at 1.88 Å, 1 Sb at 1.96 Å, 2 Ba at 2.81–3.14 Å
O ×8 at 0.1552 0.6723 0.1019; neighbours 1 Ti at 1.86 Å, 1 Sb at 1.97 Å, 2 Ba at 2.82–3.06 Å
O ×8 at 0.2564 0.4260 0.1052; neighbours 2 Sb at 1.97 Å, 2 Ba at 2.79–3.06 Å
O ×8 at 0.0835 0.3987 0.0983; neighbours 1 Ti at 1.88 Å, 1 Sb at 1.96 Å, 2 Ba at 2.82–3.12 Å
O ×8 at 0.6025 0.6025 0.0776; neighbours 1 Sb at 1.97 Å, 2 Ti at 2.09 Å, 1 Ba at 2.72 Å
O ×8 at 0.3989 0.5991 0.0731; neighbours 1 Sb at 1.99 Å, 2 Ti at 2.06 Å, 1 Ba at 2.75 Å
O ×8 at 0.9989 0.7979 0.0742; neighbours 1 Sb at 1.99 Å, 2 Ti at 2.07 Å, 1 Ba at 2.77 Å
O ×8 at 0.3930 0.3941 0.2498; neighbours 1 Ti at 1.82 Å, 1 Sb at 1.94 Å, 3 Ba at 3.13–3.43 Å
O ×4 at 0.0000 0.2109 0.2500; neighbours 2 Ti at 1.84 Å, 3 Ba at 3.12–3.43 Å
Volume 410.2 Å³ per formula unit, formation energy -1984 kcal/mol

### MgDy2Se4
Space group P-1 (No. 2), 28 atoms in the conventional cell
Cell: a = 7.589 Å, b = 9.124 Å, c = 12.113 Å, α = 99.91 °, β = 96.63 °, γ = 92.06 °
Dy ×2 at 0.8602 0.2926 0.6520; neighbours 5 Se at 2.68–2.98 Å
Dy ×2 at 0.7494 0.1262 0.9964; neighbours 6 Se at 2.84–2.97 Å
Dy ×2 at 0.6292 0.4470 0.3361; neighbours 5 Se at 2.66–3.12 Å
Dy ×2 at 0.6398 0.9769 0.3560; neighbours 5 Se at 2.67–2.97 Å
Mg ×2 at 0.8646 0.7935 0.6928; neighbours 4 Se at 2.48–2.60 Å
Mg ×2 at 0.7563 0.5946 0.9895; neighbours 5 Se at 2.69–2.90 Å
Se ×2 at 0.8951 0.3523 0.8809; neighbours 2 Mg at 2.69–2.90 Å, 2 Dy at 2.71–2.94 Å
Se ×2 at 0.8837 0.8357 0.9015; neighbours 2 Mg at 2.48–2.79 Å, 2 Dy at 2.90–2.97 Å
Se ×2 at 0.8486 0.2360 0.4015; neighbours 1 Mg at 2.57 Å, 3 Dy at 2.74–2.98 Å
Se ×2 at 0.7889 0.7161 0.3541; neighbours 3 Dy at 2.66 Å
Se ×2 at 0.7098 0.0032 0.6049; neighbours 1 Mg at 2.60 Å, 3 Dy at 2.76–2.97 Å
Se ×2 at 0.7029 0.5436 0.5980; neighbours 1 Mg at 2.57 Å, 3 Dy at 2.73–3.12 Å
Se ×2 at 0.5902 0.9459 0.1314; neighbours 3 Dy at 2.67–2.84 Å
Se ×2 at 0.5938 0.3960 0.1057; neighbours 2 Dy at 2.73–2.94 Å, 2 Mg at 2.78–2.81 Å
Volume 204.8 Å³ per formula unit, formation energy -286 kcal/mol

### Pr3Ni6Ga2
Space group Im-3m (No. 229), 44 atoms in the conventional cell
Cell: a = 8.997 Å
Pr ×12 at 0.5000 0.5000 0.2109; neighbours 8 Ni at 2.82–3.06 Å, 4 Ga at 3.20 Å, 5 Pr at 3.68–3.79 Å
Ga ×8 at 0.7500 0.7500 0.2500; neighbours 6 Ni at 2.50 Å, 6 Pr at 3.20 Å
Ni ×24 at 0.3365 0.3365 0.0000; neighbours 2 Ga at 2.50 Å, 6 Ni at 2.60–2.94 Å, 4 Pr at 2.82–3.06 Å
Volume 182.1 Å³ per formula unit, formation energy -128 kcal/mol

### CaAs2O6
Space group P-31m (No. 162), 9 atoms in the conventional cell
Cell: a = 4.813 Å, c = 5.063 Å
Ca ×1 at 0.0000 0.0000 0.0000; neighbours 6 O at 2.36 Å
As ×2 at 0.3333 0.6667 0.5000; neighbours 6 O at 1.82 Å, 3 As at 2.78 Å
O ×6 at 0.3775 0.3775 0.7015; neighbours 2 As at 1.82 Å, 1 Ca at 2.36 Å
Volume 101.5 Å³ per formula unit, formation energy -432 kcal/mol

### Si3O7
Space group P1 (No. 1), 20 atoms in the conventional cell
Cell: a = 6.598 Å, b = 6.971 Å, c = 7.448 Å, α = 106.96 °, β = 102.02 °, γ = 104.54 °
Si ×1 at 0.0731 0.5124 0.8999; neighbours 4 O at 1.59–1.61 Å
Si ×1 at 0.8735 0.6838 0.6158; neighbours 4 O at 1.60–1.66 Å
Si ×1 at 0.5226 0.8889 0.1188; neighbours 4 O at 1.59–1.66 Å
Si ×1 at 0.2605 0.1301 0.8195; neighbours 4 O at 1.59–1.66 Å
Si ×1 at 0.3501 0.0947 0.4343; neighbours 4 O at 1.60–1.66 Å
Si ×1 at 0.8989 0.7085 0.2224; neighbours 4 O at 1.60 Å
O ×1 at 0.3722 0.3300 0.4153; neighbours 1 Si at 1.66 Å
O ×1 at 0.5222 0.0065 0.3408; neighbours 2 Si at 1.61 Å
O ×1 at 0.2863 0.7214 0.9876; neighbours 2 Si at 1.59 Å
O ×1 at 0.5871 0.0647 0.0125; neighbours 1 O at 1.48 Å, 1 Si at 1.66 Å
O ×1 at 0.3994 0.1483 0.6675; neighbours 2 Si at 1.61 Å
O ×1 at 0.9393 0.5277 0.0576; neighbours 2 Si at 1.60 Å
O ×1 at 0.6547 0.7359 0.6646; neighbours 1 Si at 1.66 Å
O ×1 at 0.9249 0.5034 0.6936; neighbours 2 Si at 1.61 Å
O ×1 at 0.8421 0.6127 0.3845; neighbours 2 Si at 1.60 Å
O ×1 at 0.7015 0.7732 0.1196; neighbours 2 Si at 1.59 Å
O ×1 at 0.1438 0.3053 0.8622; neighbours 2 Si at 1.59 Å
O ×1 at 0.0725 0.9030 0.7362; neighbours 2 Si at 1.60 Å
O ×1 at 0.1088 0.9229 0.3230; neighbours 2 Si at 1.60 Å
O ×1 at 0.4285 0.1789 0.0391; neighbours 1 O at 1.48 Å, 1 Si at 1.66 Å
Volume 151.1 Å³ per formula unit, formation energy -591 kcal/mol

---

Crystal structure (±0.7 kcal/mol per atom)

### KAlPO5
Space group Pnna (No. 52), 64 atoms in the conventional cell
Cell: a = 12.643 Å, b = 10.166 Å, c = 6.207 Å
K ×8; neighbours 10 O at 2.52–3.53 Å
Al ×4; neighbours 6 O at 1.82–1.93 Å
Al ×4; neighbours 6 O at 1.83–1.97 Å
P ×4; neighbours 4 O at 1.53 Å
P ×4; neighbours 4 O at 1.53 Å
O ×8; neighbours 1 P at 1.53 Å, 1 Al at 1.97 Å, 2 K at 2.73–3.40 Å
O ×8; neighbours 1 P at 1.55 Å, 1 Al at 1.83 Å, 2 K at 2.79–3.19 Å
O ×8; neighbours 1 P at 1.53 Å, 1 Al at 1.93 Å, 1 K at 2.83 Å
O ×8; neighbours 1 P at 1.54 Å, 1 Al at 1.82 Å, 3 K at 2.52–3.53 Å
O ×8; neighbours 2 Al at 1.89 Å, 2 K at 2.67–3.38 Å
Volume 99.7 Å³ per formula unit, formation energy -481 kcal/mol